# Relaxed crystal structure (computed, machine-learned potential, ±0.03 eV/atom)

### Gd2Ti2O7
Space group Cm (No. 8), 176 atoms in the conventional cell
Cell: a = 12.464 Å, b = 7.162 Å, c = 23.839 Å, β = 100.43 °
Gd: neighbours 7 to 8 O at 2.15–3.20 Å
Ti: neighbours 6 to 7 O at 1.79–2.48 Å
O: neighbours 0 to 3 Ti at 1.79–2.48 Å, 1 to 4 Gd at 2.15–3.20 Å
Volume 130.8 Å³ per formula unit, formation energy -3.583 eV/atom